Crystal structures (calculated, ±1.2 kcal/mol per atom)

### CoNiP2S6
Space group C2 (No. 5), 20 atoms in the conventional cell
Cell: a = 5.853 Å, b = 10.140 Å, c = 6.644 Å, β = 107.03 °
Co ×2 at 0.5000 0.1672 0.5000; neighbours 6 S at 2.50 Å
Ni ×2 at 0.0000 0.3330 0.5000; neighbours 6 S at 2.46 Å
P ×4 at 0.0573 0.0000 0.6697; neighbours 3 S at 2.03 Å, 1 P at 2.16 Å
S ×4 at 0.7551 0.3328 0.7434; neighbours 1 P at 2.03 Å, 1 Ni at 2.46 Å, 1 Co at 2.50 Å
S ×4 at 0.2453 0.1704 0.7439; neighbours 1 P at 2.03 Å, 1 Ni at 2.46 Å, 1 Co at 2.50 Å
S ×4 at 0.2438 0.4967 0.7435; neighbours 1 P at 2.03 Å, 1 Ni at 2.46 Å, 1 Co at 2.51 Å
Volume 188.5 Å³ per formula unit, formation energy -94 kcal/mol

---

### Pm2CoNi
Space group Fm-3m (No. 225), 16 atoms in the conventional cell
Cell: a = 6.838 Å
Pm ×8 at 0.7500 0.7500 0.7500; neighbours 4 Ni at 2.96 Å, 4 Co at 2.96 Å, 18 Pm at 3.42–4.84 Å
Co ×4 at 0.5000 0.5000 0.0000; neighbours 8 Pm at 2.96 Å
Ni ×4 at 0.5000 0.0000 0.0000; neighbours 8 Pm at 2.96 Å
Volume 79.9 Å³ per formula unit, formation energy -18 kcal/mol